# Crystal structures (computed, machine-learned potential, ±0.05 eV/atom)

### Mg2IrPd
Space group Fm-3m (No. 225), 16 atoms in the conventional cell
Cell: a = 6.197 Å
Mg ×8 at 0.2500 0.2500 0.7500; neighbours 4 Pd at 2.68 Å, 4 Ir at 2.68 Å, 6 Mg at 3.10 Å
Ir ×4 at 0.0000 0.5000 0.5000; neighbours 8 Mg at 2.68 Å, 6 Pd at 3.10 Å
Pd ×4 at 0.0000 0.0000 0.5000; neighbours 8 Mg at 2.68 Å, 6 Ir at 3.10 Å
Volume 59.5 Å³ per formula unit, formation energy -0.476 eV/atom

### Mg2IrPd
Space group Cm (No. 8), 8 atoms in the conventional cell
Cell: a = 9.745 Å, b = 2.913 Å, c = 4.572 Å, β = 107.87 °
Mg ×2 at 0.4859 0.0000 0.9317; neighbours 4 Ir at 2.68–2.76 Å, 3 Pd at 2.70 Å, 6 Mg at 2.91–3.18 Å
Mg ×2 at 0.7653 0.5000 0.3189; neighbours 4 Pd at 2.68–2.76 Å, 3 Ir at 2.70 Å, 6 Mg at 2.91–3.18 Å
Ir ×2 at 0.5093 0.5000 0.4372; neighbours 7 Mg at 2.68–2.76 Å, 3 Pd at 2.79–3.23 Å, 2 Ir at 2.91 Å
Pd ×2 at 0.7404 0.0000 0.8122; neighbours 7 Mg at 2.68–2.76 Å, 3 Ir at 2.79–3.23 Å, 2 Pd at 2.91 Å
Volume 61.8 Å³ per formula unit, formation energy -0.379 eV/atom

### MgPr4Ir
Space group F-43m (No. 216), 96 atoms in the conventional cell
Cell: a = 14.048 Å
Pr ×16 at 0.1537 0.3463 0.3463; neighbours 3 Ir at 2.90 Å, 9 Pr at 3.58–3.83 Å, 3 Mg at 3.59 Å
Pr ×24 at 0.0000 0.5000 0.1884; neighbours 2 Ir at 2.88 Å, 2 Mg at 3.63 Å, 10 Pr at 3.72–3.77 Å
Pr ×24 at 0.7500 0.7500 0.5615; neighbours 2 Mg at 3.41 Å, 2 Ir at 3.58 Å, 10 Pr at 3.58–3.74 Å
Mg ×16 at 0.9213 0.5787 0.5787; neighbours 3 Mg at 3.13 Å, 9 Pr at 3.41–3.63 Å
Ir ×16 at 0.3592 0.1408 0.1408; neighbours 9 Pr at 2.88–3.58 Å
Volume 173.3 Å³ per formula unit, formation energy -0.346 eV/atom

### Mg2IrPt
Space group Fm-3m (No. 225), 16 atoms in the conventional cell
Cell: a = 6.180 Å
Mg ×8 at 0.7500 0.7500 0.7500; neighbours 4 Pt at 2.68 Å, 4 Ir at 2.68 Å, 6 Mg at 3.09 Å
Ir ×4 at 0.5000 0.5000 0.0000; neighbours 8 Mg at 2.68 Å, 6 Pt at 3.09 Å
Pt ×4 at 0.5000 0.0000 0.0000; neighbours 8 Mg at 2.68 Å, 6 Ir at 3.09 Å
Volume 59.0 Å³ per formula unit, formation energy -0.517 eV/atom

### Mg2IrRh
Space group Fm-3m (No. 225), 16 atoms in the conventional cell
Cell: a = 6.164 Å
Mg ×8 at 0.2500 0.7500 0.7500; neighbours 4 Rh at 2.67 Å, 4 Ir at 2.67 Å, 6 Mg at 3.08 Å
Ir ×4 at 0.5000 0.0000 0.0000; neighbours 8 Mg at 2.67 Å, 6 Rh at 3.08 Å
Rh ×4 at 0.5000 0.0000 0.5000; neighbours 8 Mg at 2.67 Å, 6 Ir at 3.08 Å
Volume 58.6 Å³ per formula unit, formation energy -0.299 eV/atom

### MgIr3Si7
Space group R-3c (No. 167), 66 atoms in the conventional cell
Cell: a = 7.477 Å, c = 19.886 Å
Mg ×6 at 0.0000 0.0000 0.5000; neighbours 6 Ir at 3.02 Å, 12 Si at 3.10–3.13 Å
Si ×36 at 0.8577 0.3209 0.4706; neighbours 3 Ir at 2.41–2.49 Å, 2 Si at 2.56 Å, 2 Mg at 3.10–3.13 Å
Si ×6 at 0.3333 0.6667 0.4167; neighbours 3 Ir at 2.42 Å
Ir ×18 at 0.9905 0.3333 0.5833; neighbours 7 Si at 2.41–2.49 Å, 2 Mg at 3.02 Å
Volume 160.5 Å³ per formula unit, formation energy -0.475 eV/atom

* * *

# Crystal structures (±5 kJ/mol per atom)

### Mg15Ir5Si2
Space group P4_2/n (No. 86), 88 atoms in the conventional cell, origin choice 2
Cell: a = 13.677 Å, c = 8.683 Å
Mg ×8 at 0.4938 0.9833 0.6576; neighbours 3 Ir at 2.68–2.98 Å, 1 Si at 2.76 Å, 9 Mg at 2.78–3.51 Å
Mg ×8 at 0.6193 0.6890 0.9726; neighbours 2 Ir at 2.60–2.64 Å, 9 Mg at 2.89–3.51 Å
Mg ×8 at 0.6632 0.8794 0.1852; neighbours 2 Ir at 2.79–2.96 Å, 10 Mg at 2.92–3.35 Å
Mg ×8 at 0.1938 0.4111 0.1436; neighbours 3 Ir at 2.68–2.79 Å, 1 Si at 2.77 Å, 7 Mg at 2.89–3.51 Å
Mg ×8 at 0.5470 0.1974 0.8621; neighbours 3 Ir at 2.66–2.87 Å, 9 Mg at 2.93–3.50 Å
Mg ×8 at 0.1764 0.6167 0.3831; neighbours 2 Si at 2.76 Å, 4 Ir at 2.79–3.03 Å, 7 Mg at 2.91–3.51 Å
Mg ×8 at 0.8805 0.1780 0.6124; neighbours 2 Si at 2.74–2.78 Å, 4 Ir at 2.75–2.99 Å, 7 Mg at 2.91–3.39 Å
Mg ×4 at 0.5000 0.5000 0.5000; neighbours 2 Ir at 2.68 Å, 10 Mg at 2.98–3.21 Å
Si ×8 at 0.5849 0.2019 0.3659; neighbours 3 Ir at 2.34 Å, 6 Mg at 2.74–2.78 Å
Ir ×8 at 0.1695 0.0152 0.3472; neighbours 1 Si at 2.34 Å, 8 Mg at 2.64–2.79 Å
Ir ×8 at 0.5189 0.8257 0.4242; neighbours 1 Si at 2.34 Å, 9 Mg at 2.60–2.98 Å
Ir ×4 at 0.7500 0.2500 0.3637; neighbours 2 Si at 2.35 Å, 10 Mg at 2.87–3.03 Å
Volume 406.0 Å³ per formula unit, formation energy -791 kJ/mol

### Mg3Ir3Si8
Space group F-43m (No. 216), 112 atoms in the conventional cell
Cell: a = 12.159 Å
Mg ×16 at 0.3510 0.3510 0.8510; neighbours 3 Ir at 2.82 Å, 9 Si at 3.00–3.02 Å, 3 Mg at 3.47 Å
Mg ×4 at 0.0000 0.5000 0.0000; neighbours 6 Ir at 3.10 Å, 12 Si at 3.12 Å
Mg ×4 at 0.2500 0.2500 0.2500; neighbours 12 Si at 2.95 Å
Si ×48 at 0.4713 0.1801 0.1801; neighbours 2 Ir at 2.40 Å, 3 Si at 2.40–2.60 Å, 4 Mg at 2.95–3.12 Å
Si ×16 at 0.0745 0.4255 0.4255; neighbours 3 Ir at 2.44 Å, 3 Si at 2.56 Å, 3 Mg at 3.00 Å
Ir ×24 at 0.0000 0.2452 0.0000; neighbours 6 Si at 2.40–2.44 Å, 3 Mg at 2.82–3.10 Å
Volume 224.7 Å³ per formula unit, formation energy -571 kJ/mol